Crystal structures (calculated, ±0.05 eV/atom)

Li2PtIn
Space group F-43m (No. 216), 16 atoms in the conventional cell
Cell: a = 6.264 Å
Li ×4; neighbours 4 Li at 2.71 Å, 4 In at 2.71 Å, 6 Pt at 3.13 Å
Li ×4; neighbours 4 Pt at 2.71 Å, 4 Li at 2.71 Å, 6 In at 3.13 Å
In ×4; neighbours 10 Li at 2.71–3.13 Å, 4 Pt at 2.71 Å
Pt ×4; neighbours 10 Li at 2.71–3.13 Å, 4 In at 2.71 Å
Volume 61.5 Å³ per formula unit, formation energy -0.543 eV/atom

Li2Sr2NiO4
Space group P-1 (No. 2), 18 atoms in the conventional cell
Cell: a = 5.320 Å, b = 5.487 Å, c = 8.284 Å, α = 106.07 °, β = 96.33 °, γ = 98.27 °
Sr ×2; neighbours 7 O at 2.44–3.02 Å
Sr ×2; neighbours 7 O at 2.39–3.31 Å
Li ×2; neighbours 4 O at 1.88–2.06 Å
Li ×2; neighbours 4 O at 1.85–2.08 Å
Ni ×2; neighbours 4 O at 1.95–2.02 Å
O ×2; neighbours 2 Li at 1.88–1.94 Å, 1 Ni at 1.98 Å, 3 Sr at 2.44–2.65 Å
O ×2; neighbours 1 Ni at 1.96 Å, 5 Sr at 2.39–3.02 Å
O ×2; neighbours 3 Li at 1.85–1.94 Å, 1 Ni at 2.02 Å, 2 Sr at 2.45–2.48 Å
O ×2; neighbours 3 Li at 1.88–2.08 Å, 1 Ni at 1.95 Å, 4 Sr at 2.74–3.31 Å
Volume 113.5 Å³ per formula unit, formation energy -2.232 eV/atom

LiFe4B4O12
Space group P1 (No. 1), 42 atoms in the conventional cell
Cell: a = 5.169 Å, b = 8.897 Å, c = 10.011 Å, α = 90.12 °, β = 90.90 °, γ = 90.11 °
Li ×1; neighbours 4 O at 1.90–2.17 Å
Li ×1; neighbours 4 O at 1.90–2.18 Å
Fe ×1; neighbours 5 O at 1.92–2.17 Å
Fe ×1; neighbours 5 O at 1.89–2.05 Å
Fe ×1; neighbours 5 O at 1.84–2.04 Å
Fe ×1; neighbours 5 O at 1.81–2.05 Å
Fe ×1; neighbours 5 O at 1.84–2.04 Å
Fe ×1; neighbours 5 O at 1.92–2.17 Å
Fe ×1; neighbours 5 O at 1.81–2.05 Å
Fe ×1; neighbours 5 O at 1.89–2.05 Å
B ×1; neighbours 3 O at 1.34–1.39 Å
B ×1; neighbours 3 O at 1.34–1.40 Å
B ×1; neighbours 3 O at 1.36–1.39 Å
B ×1; neighbours 3 O at 1.34–1.39 Å
B ×1; neighbours 3 O at 1.34–1.40 Å
B ×1; neighbours 3 O at 1.34–1.39 Å
B ×1; neighbours 3 O at 1.34–1.39 Å
B ×1; neighbours 3 O at 1.36–1.39 Å
O ×1; neighbours 1 B at 1.34 Å, 1 Fe at 1.92 Å, 1 Li at 1.93 Å
O ×1; neighbours 1 B at 1.39 Å, 2 Fe at 2.00–2.13 Å, 1 Li at 2.17 Å
O ×1; neighbours 1 B at 1.36 Å, 1 Fe at 1.89 Å, 1 Li at 1.90 Å
O ×1; neighbours 1 B at 1.40 Å, 2 Fe at 1.95–2.17 Å, 1 Li at 1.96 Å
O ×1; neighbours 1 B at 1.39 Å, 2 Fe at 1.96–2.04 Å
O ×1; neighbours 1 B at 1.39 Å, 2 Fe at 1.99 Å
O ×1; neighbours 1 B at 1.38 Å, 2 Fe at 1.94–2.05 Å
O ×1; neighbours 1 B at 1.38 Å, 2 Fe at 1.97–1.99 Å
O ×1; neighbours 1 B at 1.34 Å, 1 Fe at 1.84 Å
O ×1; neighbours 1 B at 1.38 Å, 2 Fe at 1.93–2.02 Å
O ×1; neighbours 1 B at 1.38 Å, 2 Fe at 2.01–2.05 Å
O ×1; neighbours 1 B at 1.34 Å, 1 Fe at 1.84 Å
O ×1; neighbours 1 B at 1.34 Å, 1 Fe at 1.81 Å
O ×1; neighbours 1 B at 1.39 Å, 2 Fe at 1.96–2.04 Å
O ×1; neighbours 1 B at 1.38 Å, 2 Fe at 1.97–1.99 Å
O ×1; neighbours 1 B at 1.34 Å, 1 Fe at 1.81 Å
O ×1; neighbours 1 B at 1.38 Å, 2 Fe at 1.93–2.01 Å
O ×1; neighbours 1 B at 1.39 Å, 2 Fe at 2.00–2.13 Å, 1 Li at 2.18 Å
O ×1; neighbours 1 B at 1.40 Å, 2 Fe at 1.95–2.17 Å, 1 Li at 1.96 Å
O ×1; neighbours 1 B at 1.38 Å, 2 Fe at 2.01–2.05 Å
O ×1; neighbours 1 B at 1.39 Å, 2 Fe at 1.99 Å
O ×1; neighbours 1 B at 1.34 Å, 1 Fe at 1.92 Å, 1 Li at 1.93 Å
O ×1; neighbours 1 B at 1.38 Å, 2 Fe at 1.94–2.05 Å
O ×1; neighbours 1 B at 1.36 Å, 1 Fe at 1.89 Å, 1 Li at 1.90 Å
Volume 230.2 Å³ per formula unit, formation energy -2.138 eV/atom